Relaxed crystal structures (computed, ±5 kJ/mol per atom)

### CaBiAsO6
Space group P2_1 (No. 4), 18 atoms in the conventional cell
Cell: a = 6.987 Å, b = 5.057 Å, c = 7.355 Å, β = 104.64 °
Ca ×2; neighbours 7 O at 2.29–2.66 Å
Bi ×2; neighbours 7 O at 2.03–2.42 Å
As ×2; neighbours 4 O at 1.66–1.73 Å
O ×2; neighbours 2 Bi at 2.03–2.21 Å, 1 Ca at 2.29 Å
O ×2; neighbours 1 As at 1.73 Å, 1 Bi at 2.33 Å, 2 Ca at 2.44–2.66 Å
O ×2; neighbours 1 As at 1.72 Å, 1 Bi at 2.13 Å
O ×2; neighbours 2 Bi at 2.07–2.14 Å, 1 Ca at 2.43 Å
O ×2; neighbours 1 As at 1.68 Å, 1 Bi at 2.42 Å, 1 Ca at 2.44 Å
O ×2; neighbours 1 As at 1.66 Å, 2 Ca at 2.31–2.43 Å
Volume 125.7 Å³ per formula unit, formation energy -1408 kJ/mol

### TiAl3
Space group Pmm2 (No. 25), 4 atoms in the conventional cell
Cell: a = 2.801 Å, b = 4.675 Å, c = 4.917 Å
Ti ×1; neighbours 2 Ti at 2.80 Å, 10 Al at 2.82–2.85 Å
Al ×1; neighbours 8 Al at 2.80–2.86 Å, 4 Ti at 2.82–2.84 Å
Al ×1; neighbours 8 Al at 2.80–2.85 Å, 4 Ti at 2.85 Å
Al ×1; neighbours 10 Al at 2.80–2.86 Å, 2 Ti at 2.82 Å
Volume 64.4 Å³ per formula unit, formation energy -93 kJ/mol